# Relaxed crystal structures (computed, ±0.05 eV per atom)

Tm2Au2In
Space group P4_2/mnm (No. 136), 20 atoms in the conventional cell
Cell: a = 7.747 Å, c = 7.320 Å
Tm ×4; neighbours 6 Au at 2.86–3.00 Å, 4 In at 3.44 Å, 7 Tm at 3.48–4.23 Å
Tm ×4; neighbours 6 Au at 2.88–2.95 Å, 4 In at 3.38 Å, 7 Tm at 3.67–4.23 Å
In ×4; neighbours 4 Au at 3.05 Å, 8 Tm at 3.38–3.44 Å
Au ×8; neighbours 2 Au at 2.82–3.34 Å, 6 Tm at 2.86–3.00 Å, 2 In at 3.05 Å
Volume 109.8 Å³ per formula unit, formation energy -4.25 eV per formula unit
Same arrangement of atoms: U2Pt2In, U2Pt2Sn, Er2Au2Sn, Lu2Au2In

Li2FeSiO4
Space group Pca2_1 (No. 29), 64 atoms in the conventional cell
Cell: a = 10.486 Å, b = 5.286 Å, c = 12.651 Å
Li ×4; neighbours 4 O at 1.93–1.99 Å
Li ×4; neighbours 4 O at 1.93–2.01 Å
Li ×4; neighbours 4 O at 1.89–2.09 Å
Li ×4; neighbours 4 O at 1.87–2.22 Å
Fe ×4; neighbours 4 O at 1.98–2.02 Å
Fe ×4; neighbours 4 O at 1.91–2.08 Å
Si ×4; neighbours 4 O at 1.63 Å
Si ×4; neighbours 4 O at 1.62–1.64 Å
O ×4; neighbours 1 Si at 1.64 Å, 2 Li at 2.00 Å, 1 Fe at 2.02 Å
O ×4; neighbours 1 Si at 1.64 Å, 2 Li at 1.96–2.22 Å, 1 Fe at 2.00 Å
O ×4; neighbours 1 Si at 1.62 Å, 2 Li at 1.93–1.95 Å, 1 Fe at 2.00 Å
O ×4; neighbours 1 Si at 1.64 Å, 1 Fe at 1.94 Å, 2 Li at 1.98–2.00 Å
O ×4; neighbours 1 Si at 1.63 Å, 2 Li at 1.89–2.08 Å, 1 Fe at 2.04 Å
O ×4; neighbours 1 Si at 1.64 Å, 2 Li at 1.87–2.09 Å, 1 Fe at 1.98 Å
O ×4; neighbours 1 Si at 1.64 Å, 1 Fe at 1.91 Å, 2 Li at 1.93–1.97 Å
O ×4; neighbours 1 Si at 1.62 Å, 2 Li at 1.99–2.02 Å, 1 Fe at 2.08 Å
Volume 87.7 Å³ per formula unit, formation energy -19.64 eV per formula unit

Rb3CoF6
Space group Fm-3m (No. 225), 40 atoms in the conventional cell
Cell: a = 8.817 Å
Rb ×8; neighbours 12 F at 3.14 Å
Rb ×4; neighbours 6 F at 2.57 Å
Co ×4; neighbours 6 F at 1.83 Å
F ×24; neighbours 1 Co at 1.83 Å, 5 Rb at 2.57–3.14 Å
Volume 171.4 Å³ per formula unit, formation energy -26.92 eV per formula unit
Same arrangement of atoms: Rb3InF6, Rb3IrF6, Cs3BiF6, Cs3AsI6